## Ce3Al polymorphs (calculated, from a machine-learned potential, ±7 meV/atom)

a) Pm-3m, 110.2 Å³ per formula unit, energy above the lowest 18 meV/atom; a = 4.794 Å
   Ce (0.500, 0.500, 0.000): 14 Ce at 3.39–4.79 Å, 4 Al at 3.39 Å
   Al (0.000, 0.000, 0.000): 12 Ce at 3.39 Å
b) P6_3/mmc, 109.0 Å³ per formula unit, energy above the lowest 0 meV/atom; a = 6.871 Å, c = 5.334 Å
   Ce (0.821, 0.642, 0.250): 14 Ce at 3.18–5.03 Å, 4 Al at 3.24–3.44 Å
   Al (0.333, 0.667, 0.250): 12 Ce at 3.24–3.44 Å

---

## Ce3AsS3 polymorphs (±5 kJ/mol)

a) P2_13, 162.7 Å³ per formula unit, relative energy 0.0 kJ/mol; a = 8.667 Å
   Ce (0.624, 0.499, 0.251): 6 S at 2.91–3.11 Å, 2 As at 2.95–3.05 Å
   As (0.327, 0.327, 0.327): 6 Ce at 2.95–3.05 Å
   S (0.573, 0.427, 0.927): 6 Ce at 2.91–3.11 Å
   S (0.176, 0.324, 0.676): 6 Ce at 2.91–3.08 Å
   S (0.923, 0.423, 0.077): 6 Ce at 2.93–3.07 Å

b) Cc, 162.8 Å³ per formula unit, relative energy 1.4 kJ/mol; a = 8.674 Å, b = 12.300 Å, c = 7.487 Å, β = 125.4 °
   Ce (0.750, 0.375, 0.750): 6 S at 2.90–3.10 Å, 2 As at 2.95–3.05 Å
   Ce (0.063, 0.188, 0.625): 6 S at 2.91–3.10 Å, 2 As at 2.95 Å
   Ce (0.688, 0.062, 0.876): 6 S at 2.91–3.11 Å, 2 As at 3.05 Å
   As (0.173, 0.328, 0.000): 6 Ce at 2.95–3.06 Å
   S (0.924, 0.425, 0.496): 6 Ce at 2.91–3.10 Å
   S (0.898, 0.249, 0.150): 6 Ce at 2.91–3.11 Å
   S (0.004, 0.001, 0.354): 6 Ce at 2.90–3.09 Å